Crystal structures of TiS2O8 (calculated, from a machine-learned potential, ±7 meV/atom)

A) R3, 141.9 Å³ per formula unit, relative energy 17 meV/atom
   Ti: 6 O at 1.89–1.97 Å
   S: 4 O at 1.40–1.51 Å
   O: 1 S at 1.40–1.51 Å, 0 to 1 Ti at 1.89–1.97 Å
B) R3, 143.3 Å³ per formula unit, relative energy 9 meV/atom
   Ti: 6 O at 1.90–1.94 Å
   S: 4 O at 1.40–1.50 Å
   O: 1 S at 1.40–1.50 Å, 0 to 1 Ti at 1.90–1.94 Å
C) Pbca, 131.4 Å³ per formula unit, relative energy 0 meV/atom
   Ti: 6 O at 1.89–1.97 Å
   S: 4 O at 1.41–1.51 Å
   O: 1 S at 1.41–1.51 Å, 0 to 1 Ti at 1.89–1.97 Å

* * *

Crystal structures of Ti2S3

1) C2/c, 85.8 Å³ per formula unit, relative energy 31 meV/atom
   Ti: 6 S at 2.39–2.47 Å
   Ti: 6 S at 2.38–2.48 Å
   S: 4 Ti at 2.45–2.48 Å
   S: 4 Ti at 2.46 Å
   S: 4 Ti at 2.38 Å
   S: 4 Ti at 2.38–2.45 Å

2) C2/m, 85.7 Å³ per formula unit, relative energy 0 meV/atom
   Ti: 6 S at 2.39–2.48 Å
   Ti: 6 S at 2.41–2.46 Å
   Ti: 6 S at 2.42–2.44 Å
   S: 4 Ti at 2.39–2.47 Å
   S: 4 Ti at 2.41–2.48 Å

* * *

Mixtures of solids and their lowest-energy products at 0 K

TiS2 + Ho2S3: no products of lower energy found

Ag2Se + CdSe: no products of lower energy found

CaSe + MnSe: no products of lower energy found

GaN + ScN: no products of lower energy found

OsSe2 + Ag: no products of lower energy found

SiTe2 + 4 Tl → Si + 2 Tl2Te
Formation energies (eV): SiTe2 0.077; Tl 0.000; Si 0.000; Tl2Te -0.757.
ΔE = 1×(0.000) + 2×(-0.757) − 1×(0.077) − 4×(0.000) ≈ -1.59 ± 0.3 eV

3 Hg2Br2 + 2 Sc → 6 Hg + 2 ScBr3
Formation energies (eV): Hg2Br2 -1.9750; Sc 0.0000; Hg 0.0000; ScBr3 -7.3696.
ΔE = 6×(0.0000) + 2×(-7.3696) − 3×(-1.9750) − 2×(0.0000) ≈ -8.81 ± 0.3 eV

3 Rh2Se3 + SnSe → 5 RhSe2 + RhSn
Formation energies (eV): Rh2Se3 -2.530; SnSe -0.991; RhSe2 -1.512; RhSn -1.097.
ΔE = 5×(-1.512) + 1×(-1.097) − 3×(-2.530) − 1×(-0.991) ≈ -0.08 ± 0.5 eV

* * *

Median bond lengths in relaxed crystals

bond	neighbours	average length, median (Å)	average length, middle 80% (Å)	crystals	example
Ti–S	4	2.27	2.24–2.42	21	Li4TiS4
Ti–S	5	2.44	2.31–2.56	9	Li2Ti2S5
Ti–S	6	2.45	2.42–2.52	211	Ti3VS4
Ti–S	7	2.52	2.46–2.68	4	Ag2Ti2P2S11
Ti–S	8	2.54	2.51–2.57	7	MgTi2S6

* * *

- Ti(IV)–S: neighbours 4, average length, median 2.26 Å, average length, middle 80% 2.23–2.29 Å, crystals 13, example Li4TiS4
- Ti(IV)–S: neighbours 5, average length, median 2.32 Å, average length, middle 80% 2.31–2.36 Å, crystals 4, example Li2Ti2S5
- Ti(IV)–S: neighbours 6, average length, median 2.42 Å, average length, middle 80% 2.42–2.45 Å, crystals 11, example Li8TiS6

* * *

Mg2QTi3S8 in R-3m (No. 166): Q = La, Sm, Dy and Lu (±3 kJ/mol per atom)

{"compound": "Mg2LaTi3S8", "a (Å)": "7.351", "c (Å)": "19.228", "Q–S distance (Å)": "2.80", "formation energy from the elements (kJ/mol)": "-2211"}
{"compound": "Mg2SmTi3S8", "a (Å)": "7.341", "c (Å)": "18.864", "Q–S distance (Å)": "2.72", "formation energy from the elements (kJ/mol)": "-2239"}
{"compound": "Mg2DyTi3S8", "a (Å)": "7.342", "c (Å)": "18.677", "Q–S distance (Å)": "2.68", "formation energy from the elements (kJ/mol)": "-2272"}
{"compound": "Mg2LuTi3S8", "a (Å)": "7.346", "c (Å)": "18.490", "Q–S distance (Å)": "2.64", "formation energy from the elements (kJ/mol)": "-2277"}

* * *

Crystal structures of MgTi2S6 (±6 kJ/mol)

A) Pmm2, 155.1 Å³ per formula unit, energy above the lowest 2.9 kJ/mol; a = 3.399 Å, b = 4.942 Å, c = 9.234 Å
   Mg (0.500, 0.000, 0.030): 6 S at 2.48–2.57 Å
   Ti (0.000, 0.500, 0.649): 8 S at 2.46–2.66 Å
   Ti (0.500, 0.000, 0.354): 8 S at 2.43–2.65 Å
   S (0.000, 0.747, 0.190): 2 S at 2.44–2.50 Å, 2 Mg at 2.57 Å, 2 Ti at 2.60 Å
   S (0.500, 0.739, 0.801): 1 S at 2.36 Å, 1 Mg at 2.48 Å, 2 Ti at 2.50 Å
   S (0.500, 0.500, 0.456): 4 Ti at 2.46–2.65 Å
   S (0.000, 0.000, 0.543): 4 Ti at 2.43–2.66 Å

B) Pmm2, 154.7 Å³ per formula unit, energy above the lowest 0.0 kJ/mol; a = 3.430 Å, b = 4.949 Å, c = 9.114 Å
   Mg (0.000, 0.000, 0.958): 6 S at 2.48–2.54 Å
   Ti (0.000, 0.500, 0.642): 8 S at 2.43–2.65 Å
   Ti (0.500, 0.000, 0.342): 8 S at 2.47–2.67 Å
   S (0.000, 0.749, 0.193): 2 S at 2.46–2.49 Å, 1 Mg at 2.48 Å, 2 Ti at 2.52 Å
   S (0.500, 0.740, 0.809): 1 S at 2.37 Å, 2 Mg at 2.54 Å, 2 Ti at 2.58 Å
   S (0.500, 0.500, 0.453): 4 Ti at 2.43–2.67 Å
   S (0.000, 0.000, 0.538): 4 Ti at 2.47–2.65 Å

* * *

Crystal structures of MgTi3S6 (±1.5 kcal/mol)

a) Cm, 179.5 Å³ per formula unit, energy above the lowest 0.5 kcal/mol; a = 5.978 Å, b = 3.451 Å, c = 17.517 Å, β = 96.5 °
   Mg: 6 S at 2.52 Å
   Ti: 6 S at 2.39–2.57 Å
   S: 3 Ti at 2.39–2.57 Å, 0 to 3 Mg at 2.52 Å

b) P-3m1, 179.2 Å³ per formula unit, energy above the lowest 0.0 kcal/mol; a = 3.447 Å, c = 17.415 Å
   Mg: 6 S at 2.53 Å
   Ti: 6 S at 2.39–2.57 Å
   S: 3 Ti at 2.39–2.57 Å, 0 to 3 Mg at 2.53 Å